Crystal structures (calculated, machine-learned potential, ±5 kJ/mol per atom)

### Cs2Mn3Se4
Space group Ibam (No. 72), 36 atoms in the conventional cell
Cell: a = 6.148 Å, b = 11.944 Å, c = 14.502 Å
Cs ×8 at 0.2316 0.1197 0.0000; neighbours 8 Se at 3.66–3.80 Å
Mn ×8 at 0.5000 0.2680 0.2500; neighbours 4 Se at 2.54–2.59 Å
Mn ×4 at 0.0000 0.5000 0.2500; neighbours 4 Se at 2.56 Å
Se ×16 at 0.2237 0.3676 0.8516; neighbours 3 Mn at 2.54–2.59 Å, 4 Cs at 3.66–3.80 Å
Volume 266.2 Å³ per formula unit, formation energy -1072 kJ/mol

---

### CsSmMnSe3
Space group Cmcm (No. 63), 24 atoms in the conventional cell
Cell: a = 4.260 Å, b = 15.639 Å, c = 11.176 Å
Cs ×4 at 0.0000 0.2598 0.2500; neighbours 8 Se at 3.60–3.90 Å
Sm ×4 at 0.0000 0.0000 0.0000; neighbours 6 Se at 2.92 Å
Mn ×4 at 0.5000 0.0399 0.2500; neighbours 4 Se at 2.50–2.59 Å
Se ×8 at 0.5000 0.1207 0.4434; neighbours 1 Mn at 2.50 Å, 2 Sm at 2.92 Å, 3 Cs at 3.73–3.90 Å
Se ×4 at 0.5000 0.4453 0.2500; neighbours 2 Mn at 2.59 Å, 2 Sm at 2.92 Å, 2 Cs at 3.60 Å
Volume 186.1 Å³ per formula unit, formation energy -971 kJ/mol

---

### Cs2Mn3Te4
Space group Ibam (No. 72), 36 atoms in the conventional cell
Cell: a = 6.498 Å, b = 12.775 Å, c = 15.331 Å
Cs ×8 at 0.2328 0.1213 0.5000; neighbours 8 Te at 3.88–3.95 Å, 4 Cs at 4.33–4.65 Å, 6 Mn at 4.38–4.58 Å
Mn ×8 at 0.5000 0.2629 0.7500; neighbours 4 Te at 2.75–2.78 Å, 3 Mn at 3.27–3.36 Å, 4 Cs at 4.38–4.58 Å
Mn ×4 at 0.0000 0.5000 0.7500; neighbours 4 Te at 2.76 Å, 2 Mn at 3.36 Å, 4 Cs at 4.48 Å
Te ×16 at 0.2302 0.3700 0.3551; neighbours 3 Mn at 2.75–2.78 Å, 4 Cs at 3.88–3.95 Å
Volume 318.2 Å³ per formula unit, formation energy -829 kJ/mol

---

### Cs2MnTe2
Space group C2/c (No. 15), 20 atoms in the conventional cell
Cell: a = 16.719 Å, b = 7.862 Å, c = 7.135 Å, β = 115.06 °
Cs ×8 at 0.3539 0.1701 0.8549; neighbours 6 Te at 3.80–4.11 Å, 2 Mn at 3.85 Å, 9 Cs at 4.46–5.68 Å
Mn ×4 at 0.0000 0.0003 0.2500; neighbours 4 Te at 2.77 Å, 2 Mn at 3.57 Å, 4 Cs at 3.85 Å
Te ×8 at 0.1016 0.8142 0.1009; neighbours 2 Mn at 2.77 Å, 6 Cs at 3.80–4.11 Å
Volume 212.4 Å³ per formula unit, formation energy -547 kJ/mol

---

### CsMnTe2
Space group I-4m2 (No. 119), 8 atoms in the conventional cell
Cell: a = 4.197 Å, c = 16.424 Å
Cs ×2 at 0.5000 0.0000 0.2500; neighbours 8 Te at 3.84 Å, 8 Cs at 4.20–5.94 Å, 4 Mn at 4.61 Å
Mn ×2 at 0.0000 0.0000 0.5000; neighbours 4 Te at 2.68 Å, 4 Cs at 4.61 Å
Te ×4 at 0.5000 0.0000 0.6016; neighbours 2 Mn at 2.68 Å, 4 Cs at 3.84 Å
Volume 144.6 Å³ per formula unit, formation energy -278 kJ/mol

---

### Cs6MoN4
Space group P4_2/nmc (No. 137), 22 atoms in the conventional cell, origin choice 2
Cell: a = 8.785 Å, c = 7.502 Å
Cs ×4 at 0.2500 0.2500 0.4739; neighbours 4 N at 2.97–3.86 Å
Cs ×8 at 0.4573 0.9573 0.2500; neighbours 4 N at 2.92–3.30 Å
Mo ×2 at 0.7500 0.2500 0.2500; neighbours 4 N at 1.91 Å
N ×8 at 0.5658 0.2500 0.1158; neighbours 1 Mo at 1.91 Å, 6 Cs at 2.92–3.86 Å
Volume 289.5 Å³ per formula unit, formation energy -31 kJ/mol
Same arrangement of atoms: Cs6WN4, Na6N4S, Rb6MoN4, Rb6WN4

Crystal structures (±0.05 eV/atom)

Cs3Mo2N5
Space group I4_1 (No. 80), 80 atoms in the conventional cell
Cell: a = 13.463 Å, c = 9.867 Å
Cs ×8; neighbours 7 N at 3.00–3.58 Å
Cs ×8; neighbours 7 N at 2.98–3.95 Å
Cs ×4; neighbours 10 N at 3.16–3.76 Å
Cs ×4; neighbours 6 N at 2.88–4.09 Å
Mo ×8; neighbours 4 N at 1.73–1.94 Å
Mo ×8; neighbours 4 N at 1.74–1.92 Å
N ×8; neighbours 1 Mo at 1.73 Å, 4 Cs at 2.88–3.76 Å
N ×8; neighbours 1 Mo at 1.74 Å, 5 Cs at 2.99–3.58 Å
N ×8; neighbours 2 Mo at 1.90 Å, 4 Cs at 3.04–3.95 Å
N ×8; neighbours 2 Mo at 1.91 Å, 5 Cs at 3.32–3.80 Å
N ×8; neighbours 2 Mo at 1.92–1.94 Å, 4 Cs at 3.06–4.09 Å
Volume 223.5 Å³ per formula unit, formation energy -0.357 eV/atom

CsMoN3O11
Space group C2 (No. 5), 64 atoms in the conventional cell
Cell: a = 12.805 Å, b = 8.222 Å, c = 9.925 Å, β = 114.73 °
Cs ×2; neighbours 14 O at 3.23–4.06 Å
Cs ×2; neighbours 16 O at 3.08–3.94 Å
Mo ×4; neighbours 6 O at 1.68–2.35 Å
N ×4; neighbours 3 O at 1.20–1.29 Å
N ×4; neighbours 3 O at 1.21–1.36 Å
N ×4; neighbours 3 O at 1.21–1.34 Å
O ×4; neighbours 1 Mo at 1.69 Å, 1 Cs at 3.24 Å
O ×4; neighbours 1 Mo at 1.68 Å, 1 Cs at 3.08 Å
O ×4; neighbours 1 N at 1.29 Å, 1 Mo at 2.21 Å, 1 Cs at 3.27 Å
O ×4; neighbours 1 N at 1.27 Å, 1 Mo at 2.35 Å, 1 Cs at 3.94 Å
O ×4; neighbours 1 N at 1.20 Å, 2 Cs at 3.25–4.06 Å
O ×4; neighbours 1 N at 1.36 Å, 1 Mo at 2.02 Å, 1 Cs at 3.27 Å
O ×4; neighbours 1 N at 1.21 Å, 1 Cs at 3.14 Å
O ×4; neighbours 1 N at 1.21 Å, 2 Cs at 3.27–3.29 Å
O ×4; neighbours 1 N at 1.34 Å, 1 Mo at 2.04 Å, 1 Cs at 3.23 Å
O ×4; neighbours 1 N at 1.22 Å, 2 Cs at 3.51–3.87 Å
O ×4; neighbours 1 N at 1.21 Å, 2 Cs at 3.12–3.43 Å
Volume 237.3 Å³ per formula unit, formation energy -0.889 eV/atom